Crystal structures (calculated, from a machine-learned potential, ±0.07 eV per atom)

SmPtSb
Space group I-4m2 (No. 119), 6 atoms in the conventional cell
Cell: a = 4.039 Å, c = 9.252 Å
Sm ×2 at 0.0000 0.5000 0.2500; neighbours 4 Pt at 3.07 Å, 4 Sb at 3.07 Å, 4 Sm at 4.04 Å
Sb ×2 at 0.0000 0.0000 0.5000; neighbours 4 Pt at 2.86 Å, 4 Sm at 3.07 Å
Pt ×2 at 0.0000 0.0000 0.0000; neighbours 4 Sb at 2.86 Å, 4 Sm at 3.07 Å
Volume 75.5 Å³ per formula unit, formation energy -2.35 eV per formula unit

---

Sm3Pt7Sb4
Space group C2/m (No. 12), 28 atoms in the conventional cell
Cell: a = 16.299 Å, b = 4.264 Å, c = 10.287 Å, β = 128.73 °
Sm ×2 at 0.0000 0.5000 0.5000; neighbours 10 Pt at 3.21–3.83 Å, 6 Sb at 3.32–3.38 Å, 4 Sm at 4.13–4.26 Å
Sm ×4 at 0.8244 0.0000 0.8120; neighbours 9 Pt at 2.94–3.75 Å, 6 Sb at 3.21–3.75 Å, 4 Sm at 4.13–4.47 Å
Sb ×4 at 0.1389 0.5000 0.9109; neighbours 7 Pt at 2.68–3.34 Å, 4 Sm at 3.30–3.75 Å
Sb ×4 at 0.6697 0.5000 0.5241; neighbours 5 Pt at 2.57–2.90 Å, 5 Sm at 3.21–3.52 Å
Pt ×4 at 0.3312 0.5000 0.2273; neighbours 4 Sb at 2.57–2.77 Å, 1 Pt at 2.87 Å, 4 Sm at 3.14–3.21 Å
Pt ×4 at 0.1237 0.5000 0.3453; neighbours 4 Sb at 2.60–3.34 Å, 3 Pt at 2.78 Å, 4 Sm at 3.10–3.75 Å
Pt ×2 at 0.0000 0.5000 0.0000; neighbours 6 Pt at 2.78–2.91 Å, 2 Sb at 2.93 Å, 4 Sm at 3.09 Å
Pt ×4 at 0.9852 0.0000 0.1763; neighbours 3 Sb at 2.68–2.90 Å, 5 Pt at 2.78–2.91 Å, 4 Sm at 2.94–3.83 Å
Volume 278.9 Å³ per formula unit, formation energy -13.28 eV per formula unit

---

SmPtSb
Space group F-43m (No. 216), 12 atoms in the conventional cell
Cell: a = 6.660 Å
Sm ×4 at 0.0000 0.0000 0.5000; neighbours 4 Sb at 2.88 Å, 6 Pt at 3.33 Å, 12 Sm at 4.71 Å
Sb ×4 at 0.7500 0.7500 0.2500; neighbours 4 Sm at 2.88 Å, 4 Pt at 2.88 Å
Pt ×4 at 0.5000 0.0000 0.5000; neighbours 4 Sb at 2.88 Å, 6 Sm at 3.33 Å
Volume 73.9 Å³ per formula unit, formation energy -2.12 eV per formula unit

---

TbPtSb
Space group F-43m (No. 216), 12 atoms in the conventional cell
Cell: a = 6.537 Å
Tb ×4 at 0.0000 0.0000 0.0000; neighbours 4 Pt at 2.83 Å, 6 Sb at 3.27 Å, 12 Tb at 4.62 Å
Sb ×4 at 0.0000 0.0000 0.5000; neighbours 4 Pt at 2.83 Å, 6 Tb at 3.27 Å
Pt ×4 at 0.7500 0.7500 0.2500; neighbours 4 Sb at 2.83 Å, 4 Tb at 2.83 Å
Volume 69.8 Å³ per formula unit, formation energy -3.84 eV per formula unit

---

TmPtSb
Space group F-43m (No. 216), 12 atoms in the conventional cell
Cell: a = 6.471 Å
Tm ×4 at 0.0000 0.5000 0.0000; neighbours 4 Pt at 2.80 Å, 6 Sb at 3.24 Å, 12 Tm at 4.58 Å
Sb ×4 at 0.0000 0.5000 0.5000; neighbours 4 Pt at 2.80 Å, 6 Tm at 3.24 Å
Pt ×4 at 0.2500 0.2500 0.7500; neighbours 4 Sb at 2.80 Å, 4 Tm at 2.80 Å
Volume 67.7 Å³ per formula unit, formation energy -3.88 eV per formula unit

---

U3Pt3Sb4
Space group I-43d (No. 220), 40 atoms in the conventional cell
Cell: a = 9.673 Å
U ×12 at 0.2500 0.8750 0.0000; neighbours 4 Pt at 2.96 Å, 8 Sb at 3.31–3.39 Å, 8 U at 4.52 Å
Sb ×16 at 0.4129 0.5871 0.0871; neighbours 3 Pt at 2.72 Å, 6 U at 3.31–3.39 Å
Pt ×12 at 0.7500 0.8750 0.5000; neighbours 4 Sb at 2.72 Å, 4 U at 2.96 Å
Volume 226.2 Å³ per formula unit, formation energy -8.61 eV per formula unit

---

YPtSb
Space group F-43m (No. 216), 12 atoms in the conventional cell
Cell: a = 6.520 Å
Y ×4 at 0.7500 0.7500 0.7500; neighbours 4 Pt at 2.82 Å, 6 Sb at 3.26 Å, 12 Y at 4.61 Å
Sb ×4 at 0.7500 0.2500 0.7500; neighbours 4 Pt at 2.82 Å, 6 Y at 3.26 Å
Pt ×4 at 0.5000 0.0000 0.5000; neighbours 4 Sb at 2.82 Å, 4 Y at 2.82 Å
Volume 69.3 Å³ per formula unit, formation energy -3.89 eV per formula unit

---

Y5Pt2Sb
Space group I4/mcm (No. 140), 32 atoms in the conventional cell
Cell: a = 7.729 Å, c = 13.396 Å
Y ×4 at 0.0000 0.0000 0.0000; neighbours 4 Pt at 2.99 Å, 2 Sb at 3.35 Å, 8 Y at 3.47 Å
Y ×16 at 0.1564 0.6564 0.1401; neighbours 3 Pt at 2.93–2.95 Å, 2 Sb at 3.27 Å, 11 Y at 3.42–4.13 Å
Sb ×4 at 0.0000 0.0000 0.2500; neighbours 10 Y at 3.27–3.35 Å
Pt ×8 at 0.6379 0.1379 0.0000; neighbours 8 Y at 2.93–2.99 Å, 1 Pt at 3.01 Å
Volume 200.0 Å³ per formula unit, formation energy -8.31 eV per formula unit


Crystal structure (±1.2 kcal/mol per atom)

### Zr3Pt3Sb4
Space group I-43d (No. 220), 40 atoms in the conventional cell
Cell: a = 9.356 Å
Zr ×12 at 0.3750 0.5000 0.7500
Sb ×16 at 0.6590 0.6590 0.6590
Pt ×12 at 0.3750 0.0000 0.2500
Volume 204.7 Å³ per formula unit, formation energy -208 kcal/mol